NaGaTe2 polymorphs (computed, machine-learned potential, ±3 kJ/mol)

1) I4/mcm, 111.3 Å³ per formula unit, energy above the lowest 0.0 kJ/mol
   Na: 2 Na at 3.40 Å, 8 Te at 3.43 Å
   Ga: 4 Te at 2.64 Å
   Te: 2 Ga at 2.64 Å, 4 Na at 3.43 Å

2) I-42d, 130.3 Å³ per formula unit, energy above the lowest 9.7 kJ/mol
   Na: 4 Te at 3.08 Å
   Ga: 4 Te at 2.61 Å
   Te: 2 Ga at 2.61 Å, 2 Na at 3.08 Å

Mixtures of solids and their lowest-energy products at 0 K

Ga2Te3 + HfTe2: no products of lower energy found
2 K2S + Lu -> 3 K + KLuS2   -109 ± 20 kJ/mol

CuGaTe2 polymorphs

A) R-3m, 88.2 Å³ per formula unit, energy above the lowest 78.3 kJ/mol; a = 3.970 Å, c = 19.392 Å
   Ga (0.333, 0.667, 0.167): 6 Te at 2.85 Å
   Cu (0.667, 0.333, 0.333): 6 Te at 2.76 Å
   Te (0.667, 0.333, 0.079): 3 Cu at 2.76 Å, 3 Ga at 2.85 Å

B) R3m, 108.2 Å³ per formula unit, energy above the lowest 26.6 kJ/mol; a = 4.258 Å, c = 20.669 Å
   Ga (0.333, 0.667, 0.158): 4 Te at 2.52–2.72 Å
   Cu (0.000, 0.000, 0.008): 4 Te at 2.52–2.64 Å
   Te (0.667, 0.333, 0.214): 1 Cu at 2.64 Å, 3 Ga at 2.72 Å
   Te (0.333, 0.667, 0.036): 1 Ga at 2.52 Å, 3 Cu at 2.52 Å

C) P4/mmm, 88.6 Å³ per formula unit, energy above the lowest 89.3 kJ/mol; a = 3.978 Å, c = 5.602 Å
   Ga (0.000, 0.000, 0.500): 6 Te at 2.80 Å
   Cu (0.500, 0.500, 0.000): 6 Te at 2.80 Å
   Te (0.500, 0.500, 0.500): 2 Cu at 2.80 Å, 4 Ga at 2.81 Å
   Te (0.000, 0.000, 0.000): 2 Ga at 2.80 Å, 4 Cu at 2.81 Å

D) I-42d, 107.5 Å³ per formula unit, energy above the lowest 0.0 kJ/mol; a = 6.002 Å, c = 11.936 Å
   Ga (0.500, 0.500, 0.000): 4 Te at 2.62 Å
   Cu (0.000, 0.000, 0.000): 4 Te at 2.57 Å
   Te (0.743, 0.750, 0.625): 2 Cu at 2.57 Å, 2 Ga at 2.62 Å

E) I4_1/amd, 88.5 Å³ per formula unit, energy above the lowest 84.3 kJ/mol; a = 5.621 Å, c = 11.202 Å; origin choice 2
   Ga (0.000, 0.250, 0.875): 6 Te at 2.81–2.84 Å
   Cu (0.000, 0.250, 0.375): 6 Te at 2.76–2.81 Å
   Te (0.500, 0.250, 0.878): 3 Cu at 2.76–2.81 Å, 3 Ga at 2.81–2.84 Å

Relaxed crystal structures (±1.2 kcal/mol per atom)

### Ni11Ge2Te4
Space group P4mm (No. 99), 17 atoms in the conventional cell
Cell: a = 3.693 Å, c = 18.967 Å
Ni ×2; neighbours 2 Ge at 2.48 Å, 8 Ni at 2.50–2.70 Å, 2 Te at 2.57 Å
Ni ×2; neighbours 6 Ni at 2.49–2.61 Å, 2 Ge at 2.49 Å, 2 Te at 2.50 Å
Ni ×2; neighbours 2 Te at 2.48 Å, 2 Ge at 2.49 Å, 6 Ni at 2.50–2.61 Å
Ni ×2; neighbours 6 Ni at 2.49–2.61 Å, 2 Te at 2.50 Å, 2 Ge at 2.51 Å
Ni ×1; neighbours 8 Ni at 2.49 Å, 4 Ge at 2.61 Å
Ni ×1; neighbours 8 Ni at 2.49 Å, 4 Ge at 2.61 Å
Ni ×1; neighbours 5 Te at 2.51–2.62 Å, 4 Ni at 2.70 Å
Ge ×1; neighbours 12 Ni at 2.49–2.61 Å
Ge ×1; neighbours 12 Ni at 2.48–2.61 Å
Te ×1; neighbours 8 Ni at 2.57–2.62 Å
Te ×1; neighbours 4 Ni at 2.50 Å
Te ×1; neighbours 5 Ni at 2.48–2.51 Å
Te ×1; neighbours 4 Ni at 2.50 Å
Volume 258.6 Å³ per formula unit, formation energy -117 kcal/mol

### CaYbEu2
Space group Fm-3m (No. 225), 16 atoms in the conventional cell
Cell: a = 8.868 Å
Ca ×4; neighbours 8 Eu at 3.84 Å, 6 Yb at 4.43 Å
Yb ×4; neighbours 8 Eu at 3.84 Å, 6 Ca at 4.43 Å
Eu ×8; neighbours 4 Ca at 3.84 Å, 4 Yb at 3.84 Å, 6 Eu at 4.43 Å
Volume 174.4 Å³ per formula unit, formation energy 1 kcal/mol
Same arrangement of atoms: ScRu2Ga, NaRh2Sn, NaPdTl2, NbTc2Al

### Cs2NaBiF6
Space group Fm-3m (No. 225), 40 atoms in the conventional cell
Cell: a = 9.091 Å
Cs ×8; neighbours 12 F at 3.21 Å
Na ×4; neighbours 6 F at 2.30 Å
Bi ×4; neighbours 6 F at 2.25 Å
F ×24; neighbours 1 Bi at 2.25 Å, 1 Na at 2.30 Å, 4 Cs at 3.21 Å
Volume 187.9 Å³ per formula unit, formation energy -640 kcal/mol
Same arrangement of atoms: Sr2NiTbO6, Cs2CuCeCl6, Rb2TlHgBr6, Sr2ScOsO6

### CaMo6S8
Space group P-1 (No. 2), 15 atoms in the conventional cell
Cell: a = 6.527 Å, b = 6.558 Å, c = 7.664 Å, α = 108.34 °, β = 96.47 °, γ = 109.26 °
Ca ×1; neighbours 6 S at 2.65–2.82 Å
Mo ×2; neighbours 5 S at 2.41–2.59 Å, 3 Mo at 2.64–2.82 Å
Mo ×2; neighbours 5 S at 2.38–2.54 Å, 1 Mo at 2.64 Å
Mo ×2; neighbours 3 Mo at 2.24–2.82 Å, 4 S at 2.38–3.21 Å
S ×2; neighbours 3 Mo at 2.41–2.49 Å, 1 Ca at 2.65 Å
S ×2; neighbours 3 Mo at 2.38–2.44 Å, 1 Ca at 2.82 Å
S ×2; neighbours 3 Mo at 2.39–2.46 Å, 1 Ca at 2.77 Å
S ×2; neighbours 5 Mo at 2.43–3.21 Å
Volume 285.3 Å³ per formula unit, formation energy -179 kcal/mol

### MgB2N6
Space group P1 (No. 1), 9 atoms in the conventional cell
Cell: a = 3.976 Å, b = 4.842 Å, c = 4.843 Å, α = 77.82 °, β = 76.32 °, γ = 76.58 °
Mg ×1; neighbours 4 N at 2.03–2.13 Å
B ×1; neighbours 4 N at 1.47–1.66 Å
B ×1; neighbours 4 N at 1.47–1.66 Å
N ×1; neighbours 2 B at 1.49 Å, 1 N at 1.59 Å, 1 Mg at 2.03 Å
N ×1; neighbours 2 N at 1.32–1.34 Å, 1 B at 1.66 Å
N ×1; neighbours 1 N at 1.34 Å, 1 B at 1.47 Å, 1 Mg at 2.13 Å
N ×1; neighbours 1 N at 1.34 Å, 1 B at 1.47 Å, 1 Mg at 2.13 Å
N ×1; neighbours 2 B at 1.49 Å, 1 N at 1.59 Å, 1 Mg at 2.03 Å
N ×1; neighbours 2 N at 1.32–1.34 Å, 1 B at 1.66 Å
Volume 86.9 Å³ per formula unit, formation energy 11 kcal/mol

### Pr6Fe13Au
Space group I4/mcm (No. 140), 80 atoms in the conventional cell
Cell: a = 8.052 Å, c = 22.541 Å
Pr ×8; neighbours 12 Fe at 3.06–3.25 Å, 1 Au at 3.13 Å, 5 Pr at 3.50–5.00 Å
Pr ×16; neighbours 4 Fe at 2.93–3.28 Å, 2 Au at 3.30 Å, 10 Pr at 3.33–4.26 Å
Fe ×16; neighbours 11 Fe at 2.41–3.52 Å, 2 Pr at 3.06 Å
Fe ×16; neighbours 7 Fe at 2.50–2.64 Å, 5 Pr at 3.10–3.28 Å
Fe ×16; neighbours 9 Fe at 2.45–2.74 Å, 3 Pr at 2.93–3.17 Å
Fe ×4; neighbours 12 Fe at 2.41–2.55 Å
Au ×4; neighbours 10 Pr at 3.13–3.30 Å
Volume 365.3 Å³ per formula unit, formation energy -30 kcal/mol
Same arrangement of atoms: Sm6Fe13Pb, Pr6Fe13Pb, Nd6Fe13In, Nd6Fe13As

Mixtures of solids and their lowest-energy products at 0 K

3 GeTe + 2 Tm ⟶ 3 Ge + Tm2Te3
Formation energies (eV): GeTe -0.132; Tm 0.000; Ge 0.000; Tm2Te3 -8.108.
ΔE = 3×(0.000) + 1×(-8.108) − 3×(-0.132) − 2×(0.000) ≈ -7.71 ± 0.3 eV

TaBr5 + BeBr2: no products of lower energy found

2 GeTe + Pu → 2 Ge + PuTe2   -3.58 ± 0.19 eV
PF5 + NdF3: no products of lower energy found

Ge2Sb2Te5 polymorphs (±6 kJ/mol)

a) P1, 270.7 Å³ per formula unit, relative energy 36.3 kJ/mol
   Ge: 3 Te at 2.75–2.83 Å
   Sb: 6 Te at 2.84–3.25 Å
   Te: 1 to 2 Ge at 2.75–2.83 Å, 2 to 3 Sb at 2.84–3.25 Å

b) P-3m1, 260.8 Å³ per formula unit, relative energy 0.0 kJ/mol
   Ge: 6 Te at 2.95–2.97 Å
   Sb: 6 Te at 2.98–3.15 Å
   Te: 0 to 6 Ge at 2.95–2.97 Å, 0 to 3 Sb at 2.98–3.15 Å

c) P-3m1, 263.3 Å³ per formula unit, relative energy 11.3 kJ/mol
   Ge: 3 Te at 2.80 Å
   Sb: 6 Te at 2.98–3.14 Å
   Te: 0 to 6 Sb at 2.98–3.14 Å, 0 to 3 Ge at 2.80 Å

Median bond lengths in relaxed crystals

| bond | neighbours | average length, median (Å) | average length, middle 80% (Å) | crystals | example |
| --- | --- | --- | --- | --- | --- |
| Ge–Te | 6 | 2.96 | 2.93–2.98 | 14 | Ge2Sb2Te5 |
| Sn–Te | 6 | 3.14 | 3.10–3.23 | 26 | Ga6SnTe10 |
| Pb–Te | 6 | 3.20 | 3.18–3.26 | 30 | PbBi3Te5 |

Na2GeTeO6 polymorphs

1) R3, 117.9 Å³ per formula unit, relative energy 1.4 kJ/mol; a = 5.081 Å, c = 15.828 Å
   Na (0.667, 0.333, 0.475): 6 O at 2.28–2.48 Å
   Na (0.333, 0.667, 0.526): 6 O at 2.26–2.52 Å
   Ge (0.000, 0.000, 0.338): 6 O at 1.88–1.93 Å, 3 Te at 2.94 Å
   Te (0.000, 0.000, 0.662): 6 O at 1.91–1.93 Å, 3 Ge at 2.94 Å
   O (0.712, 0.656, 0.598): 1 Te at 1.91 Å, 1 Ge at 1.93 Å, 2 Na at 2.26–2.48 Å
   O (0.284, 0.338, 0.401): 1 Ge at 1.88 Å, 1 Te at 1.93 Å, 2 Na at 2.28–2.52 Å

2) P-31c, 117.7 Å³ per formula unit, relative energy 0.0 kJ/mol; a = 5.076 Å, c = 10.553 Å
   Na (0.667, 0.333, 0.962): 6 O at 2.27–2.51 Å
   Ge (0.333, 0.667, 0.750): 6 O at 1.89 Å, 3 Te at 2.93 Å
   Te (0.000, 0.000, 0.250): 6 O at 1.93 Å, 3 Ge at 2.93 Å
   O (0.947, 0.662, 0.148): 1 Ge at 1.89 Å, 1 Te at 1.93 Å, 2 Na at 2.27–2.51 Å

Mixtures of solids and their lowest-energy products at 0 K

GeTe + MgTe: no products of lower energy found
OsS2 + Bi2S3: no products of lower energy found
EuF3 + Cr: no products of lower energy found